Polymorphs of CsLiAcO3 (calculated, from a machine-learned potential, ±0.9 kcal/mol)

1) Cm, 114.6 Å³ per formula unit, relative energy 0.0 kcal/mol; a = 7.682 Å, b = 6.171 Å, c = 4.877 Å, β = 97.4 °
   Cs (0.973, 0.000, 0.073): 11 O at 3.16–3.96 Å
   Li (0.320, 0.000, 0.844): 3 O at 1.84–1.89 Å
   Ac (0.582, 0.000, 0.501): 6 O at 2.39–2.57 Å
   O (0.549, 0.000, 0.008): 1 Li at 1.84 Å, 2 Ac at 2.39–2.52 Å, 3 Cs at 3.16–3.23 Å
   O (0.288, 0.812, 0.537): 1 Li at 1.89 Å, 2 Ac at 2.48–2.57 Å, 4 Cs at 3.30–3.96 Å
2) R3m, 111.0 Å³ per formula unit, relative energy 3.2 kcal/mol; a = 6.383 Å, c = 9.434 Å
   Cs (0.333, 0.667, 0.608): 9 O at 3.20–3.25 Å
   Li (0.333, 0.667, 0.917): 3 O at 1.92 Å
   Ac (0.333, 0.667, 0.202): 6 O at 2.36–2.51 Å
   O (0.489, 0.978, 0.008): 1 Li at 1.92 Å, 2 Ac at 2.36–2.51 Å, 3 Cs at 3.20–3.25 Å

* * *

Polymorphs of CsLiMg6 (±5 kJ/mol)

a) P1, 227.4 Å³ per formula unit, relative energy 17.1 kJ/mol
   Cs: 1 Li at 3.22 Å, 16 Mg at 3.39–4.75 Å, 2 Cs at 5.55 Å
   Li: 6 Mg at 2.86–3.20 Å, 1 Cs at 3.22 Å
   Mg: 0 to 2 Li at 2.86–3.20 Å, 5 to 8 Mg at 3.05–3.46 Å, 2 to 3 Cs at 3.39–4.75 Å

b) Pm, 239.0 Å³ per formula unit, relative energy 0.0 kJ/mol
   Cs: 1 Li at 3.19 Å, 16 Mg at 3.73–4.60 Å, 4 Cs at 5.08–5.67 Å
   Li: 7 Mg at 2.76–3.27 Å, 1 Cs at 3.19 Å
   Mg: 0 to 2 Li at 2.76–3.27 Å, 5 to 9 Mg at 3.06–3.41 Å, 2 to 4 Cs at 3.73–4.60 Å